# Relaxed crystal structure (computed, ±0.05 eV per atom)

### PtGa2
Space group Fm-3m (No. 225), 12 atoms in the conventional cell
Cell: a = 5.903 Å
Ga ×8 at 0.7500 0.2500 0.7500; neighbours 4 Pt at 2.56 Å, 6 Ga at 2.95 Å
Pt ×4 at 0.0000 0.0000 0.0000; neighbours 8 Ga at 2.56 Å
Volume 51.4 Å³ per formula unit, formation energy -1.82 eV per formula unit